Relaxed crystal structures (computed, from a machine-learned potential, ±0.03 eV/atom)

### YWO2
Space group I-4m2 (No. 119), 32 atoms in the conventional cell
Cell: a = 6.000 Å, c = 11.692 Å
Y ×8; neighbours 6 O at 2.29–2.38 Å
W ×8; neighbours 4 O at 2.16 Å, 3 W at 2.64–2.76 Å
O ×8; neighbours 2 W at 2.16 Å, 3 Y at 2.29–2.36 Å
O ×8; neighbours 2 W at 2.17 Å, 3 Y at 2.29–2.38 Å
Volume 52.6 Å³ per formula unit, formation energy -2.033 eV/atom
Same arrangement of atoms: CaWO2, SrMoO2, CeMoO2, CdMoO2

---

### YbWO3
Space group Pm-3m (No. 221), 5 atoms in the conventional cell
Cell: a = 3.941 Å
Yb ×1; neighbours 12 O at 2.79 Å
W ×1; neighbours 6 O at 1.97 Å
O ×3; neighbours 2 W at 1.97 Å, 4 Yb at 2.79 Å
Volume 61.2 Å³ per formula unit, formation energy -2.422 eV/atom
Same arrangement of atoms: BaRuO3, GdZrO3, BaZrO3, CaTiO3

---

### ZnW2O4
Space group Cm (No. 8), 84 atoms in the conventional cell
Cell: a = 10.931 Å, b = 5.865 Å, c = 15.138 Å, β = 90.96 °
Zn ×2; neighbours 4 O at 1.94–1.98 Å
Zn ×2; neighbours 6 O at 1.97–2.29 Å
Zn ×2; neighbours 6 O at 2.06–2.15 Å
Zn ×2; neighbours 6 O at 2.04–2.13 Å
Zn ×2; neighbours 6 O at 1.92–2.18 Å
Zn ×2; neighbours 4 O at 1.98–2.11 Å
W ×4; neighbours 6 O at 2.03–2.25 Å, 2 W at 2.48–2.52 Å
W ×2; neighbours 4 O at 1.94–2.65 Å, 1 W at 2.30 Å
W ×2; neighbours 6 O at 2.03–2.10 Å, 2 W at 2.48 Å
W ×4; neighbours 6 O at 2.07–2.18 Å, 2 W at 2.50–2.83 Å
W ×2; neighbours 3 O at 1.93–2.09 Å, 1 W at 2.29 Å
W ×4; neighbours 6 O at 2.06–2.24 Å, 1 W at 2.50 Å
W ×2; neighbours 4 O at 1.96–2.05 Å, 2 W at 2.83 Å
W ×2; neighbours 3 O at 1.92–1.99 Å, 1 W at 2.30 Å
W ×2; neighbours 4 O at 1.98–2.74 Å, 1 W at 2.29 Å
O ×4; neighbours 2 Zn at 1.94–2.06 Å, 2 W at 2.04–2.06 Å
O ×2; neighbours 3 W at 2.03–2.65 Å, 1 Zn at 2.12 Å
O ×2; neighbours 1 Zn at 1.95 Å, 3 W at 2.03–2.08 Å
O ×4; neighbours 2 W at 1.94–2.07 Å, 2 Zn at 1.97–2.18 Å
O ×2; neighbours 3 W at 2.05–2.25 Å, 1 Zn at 2.10 Å
O ×2; neighbours 1 Zn at 1.92 Å, 2 W at 2.11 Å
O ×4; neighbours 2 W at 2.00–2.09 Å, 2 Zn at 2.07–2.15 Å
O ×2; neighbours 1 Zn at 2.06 Å, 3 W at 2.07–2.74 Å
O ×2; neighbours 3 W at 1.97–2.17 Å, 1 Zn at 2.29 Å
O ×4; neighbours 2 W at 1.93–2.13 Å, 2 Zn at 2.04–2.11 Å
O ×2; neighbours 3 W at 1.99–2.18 Å, 1 Zn at 2.13 Å
O ×4; neighbours 2 W at 1.92–2.18 Å, 2 Zn at 2.06–2.11 Å
O ×2; neighbours 2 Zn at 1.98–2.03 Å, 2 W at 2.16 Å
O ×2; neighbours 3 W at 1.96–2.08 Å, 1 Zn at 2.04 Å
O ×2; neighbours 3 W at 2.09–2.24 Å, 1 Zn at 2.10 Å
O ×2; neighbours 4 W at 1.98–2.12 Å
O ×4; neighbours 3 W at 1.99–2.11 Å
O ×2; neighbours 1 Zn at 1.98 Å, 2 W at 2.06 Å
Volume 80.9 Å³ per formula unit, formation energy -1.462 eV/atom

---

### ZnW2O4
Space group Cm (No. 8), 84 atoms in the conventional cell
Cell: a = 10.212 Å, b = 5.913 Å, c = 15.508 Å, β = 90.14 °
Zn ×2; neighbours 4 O at 1.93–1.98 Å
Zn ×2; neighbours 4 O at 1.91–1.94 Å
Zn ×2; neighbours 6 O at 2.10–2.19 Å
Zn ×2; neighbours 4 O at 1.80 Å
Zn ×2; neighbours 4 O at 1.92 Å
Zn ×2; neighbours 4 O at 2.00 Å
W ×4; neighbours 6 O at 2.07–2.22 Å, 3 W at 2.64–2.69 Å
W ×2; neighbours 6 O at 2.07–2.22 Å, 3 W at 2.64–2.69 Å
W ×4; neighbours 6 O at 2.02–2.22 Å, 2 W at 2.54–2.65 Å
W ×2; neighbours 6 O at 2.05–2.20 Å, 3 W at 2.69 Å
W ×2; neighbours 6 O at 2.00–2.21 Å, 2 W at 2.54 Å
W ×4; neighbours 6 O at 2.03–2.19 Å, 3 W at 2.60–2.67 Å
W ×2; neighbours 6 O at 2.04–2.20 Å, 3 W at 2.66 Å
W ×2; neighbours 6 O at 2.04–2.19 Å, 3 W at 2.60–2.66 Å
W ×2; neighbours 4 O at 1.94–2.07 Å
O ×2; neighbours 2 Zn at 1.93–2.10 Å, 2 W at 2.09 Å
O ×2; neighbours 1 Zn at 1.91 Å, 3 W at 2.07 Å
O ×4; neighbours 2 Zn at 1.93–2.10 Å, 2 W at 2.09 Å
O ×4; neighbours 1 Zn at 1.92 Å, 3 W at 2.06–2.11 Å
O ×2; neighbours 1 Zn at 1.94 Å, 3 W at 2.12–2.20 Å
O ×2; neighbours 4 W at 1.94–2.22 Å
O ×4; neighbours 1 Zn at 1.93 Å, 3 W at 2.10–2.17 Å
O ×2; neighbours 1 Zn at 1.80 Å, 3 W at 2.00–2.02 Å
O ×2; neighbours 1 Zn at 1.93 Å, 3 W at 2.05–2.11 Å
O ×4; neighbours 1 Zn at 2.00 Å, 3 W at 2.20–2.22 Å
O ×2; neighbours 1 Zn at 1.80 Å, 3 W at 2.03–2.05 Å
O ×2; neighbours 1 Zn at 1.93 Å, 3 W at 2.15–2.18 Å
O ×2; neighbours 1 Zn at 1.98 Å, 3 W at 2.10 Å
O ×4; neighbours 1 Zn at 1.80 Å, 3 W at 2.03 Å
O ×2; neighbours 1 Zn at 2.00 Å, 3 W at 2.16–2.19 Å
O ×4; neighbours 3 W at 2.07–2.14 Å, 1 Zn at 2.19 Å
O ×2; neighbours 1 Zn at 2.01 Å, 3 W at 2.19 Å
O ×2; neighbours 3 W at 2.07–2.14 Å, 1 Zn at 2.18 Å
Volume 78.0 Å³ per formula unit, formation energy -1.563 eV/atom

---

### Zn3W2O7
Space group Cmc2_1 (No. 36), 48 atoms in the conventional cell
Cell: a = 18.739 Å, b = 5.262 Å, c = 5.237 Å
Zn ×4; neighbours 4 O at 2.00–2.05 Å
Zn ×8; neighbours 4 O at 1.97–2.01 Å
W ×8; neighbours 6 O at 1.99–2.10 Å
O ×8; neighbours 3 Zn at 1.97–2.01 Å, 1 W at 2.07 Å
O ×8; neighbours 2 W at 1.99–2.04 Å, 1 Zn at 2.00 Å
O ×8; neighbours 2 W at 1.99–2.04 Å, 1 Zn at 2.00 Å
O ×4; neighbours 2 Zn at 2.03 Å, 2 W at 2.10 Å
Volume 129.1 Å³ per formula unit, formation energy -1.728 eV/atom

---

### ZnWO2
Space group P2_1/m (No. 11), 16 atoms in the conventional cell
Cell: a = 8.424 Å, b = 2.725 Å, c = 9.439 Å, β = 114.25 °
Zn ×2; neighbours 2 O at 2.06–2.23 Å
Zn ×2; neighbours 1 O at 2.04 Å
W ×2; neighbours 5 O at 2.05–2.13 Å, 2 W at 2.72 Å
W ×2; neighbours 6 O at 1.90–2.14 Å, 2 W at 2.72 Å
O ×2; neighbours 3 W at 1.90–2.08 Å
O ×2; neighbours 2 W at 1.98 Å, 1 Zn at 2.04 Å
O ×2; neighbours 3 W at 2.05–2.13 Å, 1 Zn at 2.06 Å
O ×2; neighbours 3 W at 2.06–2.14 Å, 1 Zn at 2.23 Å
Volume 49.4 Å³ per formula unit, formation energy -1.265 eV/atom

---

### Zn2W3O8
Space group Cm (No. 8), 26 atoms in the conventional cell
Cell: a = 10.985 Å, b = 5.767 Å, c = 5.040 Å, β = 109.36 °
Zn ×2; neighbours 4 O at 1.96–2.02 Å
Zn ×2; neighbours 4 O at 1.90–1.93 Å
W ×2; neighbours 6 O at 1.97–2.21 Å, 2 W at 2.56 Å
W ×4; neighbours 6 O at 1.96–2.09 Å, 2 W at 2.56–2.65 Å
O ×2; neighbours 1 Zn at 1.90 Å, 2 W at 2.04 Å
O ×2; neighbours 2 W at 2.01 Å, 1 Zn at 2.01 Å
O ×2; neighbours 1 Zn at 2.02 Å, 3 W at 2.08–2.21 Å
O ×2; neighbours 1 Zn at 1.91 Å, 3 W at 2.05–2.09 Å
O ×4; neighbours 1 Zn at 1.96 Å, 2 W at 2.01–2.03 Å
O ×4; neighbours 1 Zn at 1.93 Å, 2 W at 1.96–1.97 Å
Volume 150.6 Å³ per formula unit, formation energy -1.930 eV/atom

---

### Zn2W2O5
Space group Pbam (No. 55), 18 atoms in the conventional cell
Cell: a = 4.926 Å, b = 13.454 Å, c = 3.198 Å
Zn ×4; neighbours 4 O at 1.94–2.18 Å
W ×4; neighbours 4 O at 1.91–2.02 Å, 1 W at 2.48 Å
O ×2; neighbours 2 W at 1.91 Å
O ×4; neighbours 2 Zn at 1.94 Å, 1 W at 2.00 Å
O ×4; neighbours 2 Zn at 1.96–2.18 Å, 2 W at 2.02 Å
Volume 106.0 Å³ per formula unit, formation energy -1.473 eV/atom

Relaxed crystal structures (±0.03 eV per atom)

### ZnW36O98
Space group P1 (No. 1), 135 atoms in the conventional cell
Cell: a = 7.552 Å, b = 14.499 Å, c = 18.074 Å, α = 67.34 °, β = 77.96 °, γ = 74.92 °
Zn: neighbours 5 O at 2.03–2.29 Å
W: neighbours 6 to 7 O at 1.77–2.11 Å, 0 to 1 W at 2.64 Å
O: neighbours 2 to 3 W at 1.77–2.11 Å, 0 to 1 Zn at 2.03–2.29 Å
Volume 1750.3 Å³ per formula unit, formation energy −291.72 eV per formula unit

---

### ZnW2O4
Space group R3m (No. 160), 42 atoms in the conventional cell
Cell: a = 5.757 Å, c = 17.126 Å
Zn ×3 at 0.6667 0.3333 0.3373
Zn ×3 at 0.0000 0.0000 0.6290
W ×3 at 0.6667 0.3333 0.5285
W ×9 at 0.6300 0.8150 0.4615
O ×9 at 0.8565 0.7129 0.5413
O ×3 at 0.0000 0.0000 0.4064
O ×3 at 0.3333 0.6667 0.5492
O ×9 at 0.0360 0.5180 0.3748
Volume 81.9 Å³ per formula unit, formation energy −10.55 eV per formula unit

---

### ZnW4O8
Space group I4/m (No. 87), 26 atoms in the conventional cell
Cell: a = 9.787 Å, c = 2.833 Å
Zn ×2 at 0.0000 0.0000 0.5000
W ×8 at 0.1873 0.6618 0.0000
O ×8 at 0.9592 0.3340 0.5000
O ×8 at 0.3414 0.6218 0.5000
Volume 135.7 Å³ per formula unit, formation energy −23.01 eV per formula unit

---

### ZnW2O4
Space group F-43m (No. 216), 56 atoms in the conventional cell
Cell: a = 8.559 Å
Zn ×4 at 0.2500 0.2500 0.7500
Zn ×4 at 0.0000 0.0000 0.0000
W ×16 at 0.3900 0.3900 0.3900
O ×16 at 0.1358 0.8642 0.8642
O ×16 at 0.1281 0.1281 0.6281
Volume 78.4 Å³ per formula unit, formation energy −11.30 eV per formula unit

---

### ZnW4O9
Space group P4/m (No. 83), 14 atoms in the conventional cell
Cell: a = 6.471 Å, c = 3.792 Å
Zn ×1 at 0.5000 0.5000 0.0000
W ×4 at 0.3267 0.9049 0.5000
O ×1 at 0.0000 0.0000 0.5000
O ×4 at 0.9017 0.6827 0.0000
O ×4 at 0.7860 0.3876 0.5000
Volume 158.8 Å³ per formula unit, formation energy −23.95 eV per formula unit

---

### ZnW2O4
Space group P-1 (No. 2), 14 atoms in the conventional cell
Cell: a = 2.728 Å, b = 7.630 Å, c = 7.774 Å, α = 83.01 °, β = 79.94 °, γ = 80.81 °
Zn ×2 at 0.1666 0.1041 0.5732
W ×2 at 0.1367 0.5363 0.6957
W ×2 at 0.6720 0.1504 0.9985
O ×2 at 0.3617 0.6184 0.1684
O ×2 at 0.9621 0.7309 0.8430
O ×2 at 0.6908 0.6443 0.5018
O ×2 at 0.2978 0.0719 0.8151
Volume 78.3 Å³ per formula unit, formation energy −11.16 eV per formula unit

---

### ZnW4O8
Space group I4/m (No. 87), 26 atoms in the conventional cell
Cell: a = 9.834 Å, c = 2.877 Å
Zn ×2 at 0.0000 0.0000 0.5000
W ×8 at 0.6866 0.1625 0.0000
O ×8 at 0.4588 0.8338 0.5000
O ×8 at 0.8356 0.1231 0.5000
Volume 139.1 Å³ per formula unit, formation energy −23.92 eV per formula unit

---

### ZnW2O4
Space group P1 (No. 1), 42 atoms in the conventional cell
Cell: a = 5.792 Å, b = 5.825 Å, c = 16.479 Å, α = 90.40 °, β = 92.31 °, γ = 119.19 °
Zn ×1 at 0.9598 0.9903 0.0772
Zn ×1 at 0.3360 0.6650 0.3857
Zn ×1 at 0.6883 0.3335 0.3475
Zn ×1 at 0.6965 0.3482 0.7229
Zn ×1 at 0.2892 0.6483 0.9990
Zn ×1 at 0.3372 0.6650 0.6311
W ×1 at 0.4442 0.9612 0.1745
W ×1 at 0.4545 0.5160 0.1748
W ×1 at 0.8346 0.6454 0.5141
W ×1 at 0.0096 0.5199 0.1727
W ×1 at 0.8354 0.1780 0.5141
W ×1 at 0.9891 0.9917 0.6427
W ×1 at 0.0052 0.9819 0.2436
W ×1 at 0.2239 0.3383 0.8199
W ×1 at 0.4062 0.1996 0.5088
W ×1 at 0.2215 0.8836 0.8194
W ×1 at 0.6372 0.8195 0.8271
W ×1 at 0.6464 0.3216 0.8909
O ×1 at 0.1468 0.3669 0.0824
O ×1 at 0.3149 0.6712 0.2643
O ×1 at 0.1437 0.7942 0.0801
O ×1 at 0.5824 0.8030 0.0866
O ×1 at 0.5293 0.0268 0.4258
O ×1 at 0.3826 0.1974 0.2618
O ×1 at 0.7015 0.3487 0.6005
O ×1 at 0.8149 0.1766 0.2470
O ×1 at 0.6288 0.3225 0.1182
O ×1 at 0.5252 0.4900 0.4272
O ×1 at 0.9949 0.4880 0.4335
O ×1 at 0.7992 0.6124 0.2610
O ×1 at 0.8668 0.7283 0.7418
O ×1 at 0.6410 0.8180 0.5695
O ×1 at 0.2022 0.8632 0.5772
O ×1 at 0.0084 0.0088 0.8900
O ×1 at 0.0138 0.9989 0.4525
O ×1 at 0.8677 0.1356 0.7426
O ×1 at 0.3091 0.1495 0.7256
O ×1 at 0.1998 0.3304 0.5791
O ×1 at 0.0302 0.5186 0.8824
O ×1 at 0.4846 0.5299 0.9211
O ×1 at 0.3165 0.6548 0.7436
O ×1 at 0.4810 0.9594 0.9215
Volume 80.8 Å³ per formula unit, formation energy −10.85 eV per formula unit